# Reactions of K2Se with selenides of group 12 (calculated, from a machine-learned potential, ±6 kcal/mol)

element: Zn, Cd, Hg
reaction: 3 ZnSe + K2Se → K2Zn3Se4, 3 CdSe + K2Se → K2Cd3Se4, 3 HgSe + K2Se → K2Hg3Se4
reaction energy per formula unit formed (kcal/mol): -12, -15, -20

---

# Reactions of KBr with bromides of the lanthanides (±6 kJ/mol)

| element | reaction | energy per formula unit of product (kJ/mol) |
| --- | --- | --- |
| La | LaBr3 + 2 KBr = K2LaBr5 | −20 |
| Ce | CeBr3 + 2 KBr = K2CeBr5 | −26 |
| Pr | PrBr3 + 2 KBr = K2PrBr5 | −28 |
| Nd | NdBr3 + 2 KBr = K2NdBr5 | −33 |
| Sm | SmBr3 + 2 KBr = K2SmBr5 | −37 |

---

# Reactions of KCl with chlorides of the lanthanides (±0.06 eV)

element,reaction,reaction energy per formula unit formed (eV),change in volume (%)
La,LaCl3 + 2 KCl -> K2LaCl5,−0.23,−2.5
Ce,CeCl3 + 2 KCl -> K2CeCl5,−0.30,−2.4
Pr,PrCl3 + 2 KCl -> K2PrCl5,−0.33,−2.4
Nd,NdCl3 + 2 KCl -> K2NdCl5,−0.37,−2.4
Eu,EuCl3 + 2 KCl -> K2EuCl5,−0.48,−2.4
Gd,GdCl3 + 2 KCl -> K2GdCl5,−0.48,−2.5
Tb,TbCl3 + 2 KCl -> K2TbCl5,−0.54,−2.6
Dy,DyCl3 + 2 KCl -> K2DyCl5,−0.60,−3.2
Ho,HoCl3 + 2 KCl -> K2HoCl5,−1.07,−16.5